Crystal structures of Na9CaTa5Si9O36 (calculated, ±40 kJ/mol)

1) P1, 769.9 Å³ per formula unit, relative energy 0.0 kJ/mol
   Na: 5 to 9 O at 2.27–3.05 Å
   Ca: 6 O at 2.21–2.35 Å
   Ta: 6 O at 1.87–2.09 Å
   Si: 4 O at 1.57–1.68 Å
   O: 1 Si at 1.57–1.68 Å, 0 to 1 Ta at 1.87–2.09 Å, 0 to 3 Na at 2.27–3.05 Å, 0 to 1 Ca at 2.21–2.35 Å
2) P1, 769.1 Å³ per formula unit, relative energy 20.6 kJ/mol
   Na: 5 to 8 O at 2.26–3.05 Å
   Ca: 6 O at 2.15–2.40 Å
   Ta: 6 O at 1.86–2.10 Å
   Si: 4 O at 1.57–1.68 Å
   O: 1 Si at 1.57–1.68 Å, 0 to 1 Ta at 1.86–2.10 Å, 0 to 3 Na at 2.26–3.05 Å, 0 to 1 Ca at 2.15–2.40 Å

---

Crystal structures of CaTaNO2 (±7 meV/atom)

A) Pmc2_1, 61.0 Å³ per formula unit, relative energy 0 meV/atom; a = 7.766 Å, b = 5.552 Å, c = 5.662 Å
   Ca: 4 to 7 O at 2.32–3.11 Å, 2 to 4 N at 2.49–2.81 Å
   Ta: 2 N at 1.89–2.05 Å, 4 O at 2.01–2.22 Å
   N: 2 Ta at 1.89–2.05 Å, 3 Ca at 2.49–2.81 Å
   O: 2 Ta at 2.01–2.22 Å, 2 to 3 Ca at 2.32–3.11 Å
B) Pc, 61.1 Å³ per formula unit, relative energy 42 meV/atom; a = 5.546 Å, b = 5.667 Å, c = 9.546 Å, β = 125.4 °
   Ca: 5 O at 2.31–2.84 Å, 3 N at 2.40–2.78 Å
   Ta: 2 N at 1.87–2.20 Å, 4 O at 2.00–2.07 Å
   N: 2 Ta at 1.87–2.20 Å, 3 Ca at 2.40–2.78 Å
   O: 2 Ta at 2.00–2.07 Å, 2 to 3 Ca at 2.31–2.84 Å

---

Crystal structures of Ca3Ta2O8 (±8 kJ/mol)

1) Cmce, 195.9 Å³ per formula unit, energy above the lowest 102.9 kJ/mol
   Ca: 6 O at 2.26–2.43 Å
   Ca: 6 O at 2.32–2.37 Å
   Ta: 4 O at 1.84–1.90 Å
   O: 1 Ta at 1.84 Å, 2 Ca at 2.35–2.37 Å
   O: 1 Ta at 1.90 Å, 3 Ca at 2.32–2.43 Å
   O: 1 Ta at 1.85 Å, 2 Ca at 2.26 Å

2) I4_1/a, 169.6 Å³ per formula unit, energy above the lowest 0.0 kJ/mol
   Ca: 7 O at 2.21–2.61 Å
   Ca: 8 O at 2.50–2.53 Å
   Ca: 4 O at 2.16 Å
   Ta: 6 O at 1.87–2.19 Å
   O: 1 Ta at 1.90 Å, 3 Ca at 2.21–2.53 Å
   O: 2 Ta at 2.02–2.19 Å, 2 Ca at 2.16–2.48 Å
   O: 1 Ta at 1.87 Å, 3 Ca at 2.30–2.61 Å
   O: 2 Ta at 1.96–2.12 Å, 2 Ca at 2.50–2.57 Å

3) C2/c, 181.1 Å³ per formula unit, energy above the lowest 44.5 kJ/mol
   Ca: 6 O at 2.23–2.69 Å
   Ca: 6 O at 2.20–2.42 Å
   Ta: 6 O at 1.90–2.10 Å
   O: 2 Ta at 2.04–2.10 Å, 2 Ca at 2.23–2.46 Å
   O: 1 Ta at 1.90 Å, 3 Ca at 2.34–2.69 Å
   O: 1 Ta at 1.91 Å, 3 Ca at 2.31–2.42 Å
   O: 2 Ta at 2.01 Å, 1 Ca at 2.20 Å

---

Ta chlorides (±3 kJ/mol per atom of the compound)

- Ta2Cl5: Cl per Ta 2.50, formation energy per Ta -503 kJ/mol, formation energy per Cl -201 kJ/mol
- TaCl4: Cl per Ta 4.00, formation energy per Ta -725 kJ/mol, formation energy per Cl -181 kJ/mol
- TaCl5: Cl per Ta 5.00, formation energy per Ta -873 kJ/mol, formation energy per Cl -175 kJ/mol

2 Ta2Cl5 + 3 Cl2 → 4 TaCl4: -886 ± 40 kJ/mol, or -148 per Cl

---

Mixtures of solids and their lowest-energy products at 0 K

3 TaCl5 + 5 Ac -> 3 Ta + 5 AcCl3   -2926 ± 40 kJ/mol
3 Ho2S3 + Ce2S3 -> 2 CeHo3S6   -37 ± 40 kJ/mol
PdTe + Ba -> Pd + BaTe   -331 ± 11 kJ/mol
2 As2S3 + 5 Co -> CoS2 + 4 CoAsS   -622 ± 50 kJ/mol

---

TaCl5 + Ir: no products of lower energy found
NbI5 + GeI4: no products of lower energy found
3 TiTe2 + 4 Dy → 3 Ti + 2 Dy2Te3   −9.32 ± 0.5 eV

---

Median bond lengths in relaxed crystals

bond   neighbours  average length, median (Å)  average length, middle 80% (Å)  crystals  example
Ta–Cl  5           2.50                        2.40–2.51                       6         CsCaTa6Cl18
Ta–Cl  6           2.41                        2.35–2.47                       32        Cs2AgTaCl6

---

Mixtures of solids and their lowest-energy products at 0 K

TaCl5 + TlCl3: no products of lower energy found
HfTe2 + OsTe2: no products of lower energy found
MoTe2 + MgTe: no products of lower energy found
2 Sb2Te3 + 5 Pd = PdTe2 + 4 PdSbTe   -5.04 ± 0.6 eV
3 Si3N4 + 12 Eu = Eu3Si4 + EuSi + 4 Eu2SiN3   -11.34 ± 3 eV
HgI2 + TmI3: no products of lower energy found
ZnF2 + Ca = Zn + CaF2   -4.77 ± 0.08 eV
PmI3 + Ga: no products of lower energy found
BeBr2 + SrBr2: no products of lower energy found
NH3 + ErN: no products of lower energy found